# Crystal structures (computed, from a machine-learned potential, ±3 kJ/mol per atom)

Li2CoSiO4
Space group P2_1 (No. 4), 16 atoms in the conventional cell
Cell: a = 5.312 Å, b = 4.921 Å, c = 6.245 Å, β = 90.65 °
Li ×2 at 0.8418 0.0008 0.2296; neighbours 4 O at 1.92–2.14 Å
Li ×2 at 0.6649 0.5011 0.9992; neighbours 4 O at 1.93–2.00 Å
Co ×2 at 0.6824 0.5011 0.4933; neighbours 4 O at 1.94–2.01 Å
Si ×2 at 0.8260 0.0067 0.7594; neighbours 4 O at 1.60–1.68 Å
O ×2 at 0.6816 0.9056 0.5331; neighbours 1 Si at 1.68 Å, 2 Co at 1.99 Å, 1 Li at 2.14 Å
O ×2 at 0.6821 0.8943 0.9650; neighbours 1 Si at 1.60 Å, 3 Li at 1.92–1.95 Å
O ×2 at 0.8232 0.3386 0.7509; neighbours 1 Si at 1.63 Å, 1 Co at 1.94 Å, 2 Li at 1.94 Å
O ×2 at 0.1166 0.8979 0.7512; neighbours 1 Si at 1.64 Å, 1 Co at 1.94 Å, 2 Li at 1.97–2.00 Å
Volume 81.6 Å³ per formula unit, formation energy -1906 kJ/mol

LiCoSiO4
Space group P2_1/c (No. 14), 84 atoms in the conventional cell
Cell: a = 8.675 Å, b = 7.960 Å, c = 17.075 Å, β = 120.48 °
Li ×4 at 0.1016 0.5001 0.9523; neighbours 4 O at 1.94–2.44 Å
Li ×4 at 0.8467 0.5045 0.6034; neighbours 4 O at 1.97–2.22 Å
Li ×4 at 0.5048 0.6575 0.2506; neighbours 3 O at 1.84–1.87 Å
Co ×4 at 0.4571 0.8385 0.4077; neighbours 4 O at 1.80–1.89 Å
Co ×4 at 0.8599 0.6831 0.7741; neighbours 4 O at 1.83–1.86 Å
Co ×4 at 0.1800 0.8479 0.0818; neighbours 4 O at 1.85–1.89 Å
Si ×4 at 0.4573 0.2428 0.4029; neighbours 4 O at 1.62–1.64 Å
Si ×4 at 0.8498 0.2998 0.7675; neighbours 4 O at 1.62 Å
Si ×4 at 0.1810 0.2276 0.0645; neighbours 4 O at 1.61–1.64 Å
O ×4 at 0.6201 0.9480 0.6194; neighbours 1 Si at 1.63 Å, 1 Co at 1.80 Å
O ×4 at 0.7205 0.6387 0.6506; neighbours 1 Si at 1.64 Å, 1 Co at 1.86 Å, 1 Li at 1.97 Å
O ×4 at 0.0249 0.7014 0.9877; neighbours 1 Si at 1.64 Å, 1 Co at 1.89 Å, 2 Li at 1.95–2.44 Å
O ×4 at 0.9073 0.4724 0.8273; neighbours 1 Si at 1.63 Å, 1 Co at 1.85 Å, 1 Li at 1.95 Å
O ×4 at 0.9155 0.1481 0.8425; neighbours 1 Si at 1.64 Å, 1 Co at 1.86 Å, 1 Li at 2.12 Å
O ×4 at 0.3655 0.7131 0.2995; neighbours 1 Si at 1.62 Å, 1 Li at 1.84 Å, 1 Co at 1.88 Å
O ×4 at 0.5728 0.2814 0.5107; neighbours 1 Si at 1.62 Å, 1 Co at 1.81 Å
O ×4 at 0.2558 0.2107 0.1728; neighbours 1 Si at 1.63 Å, 1 Li at 1.86 Å, 1 Co at 1.86 Å
O ×4 at 0.1850 0.0429 0.0242; neighbours 1 Si at 1.63 Å, 1 Co at 1.85 Å, 1 Li at 2.08 Å
O ×4 at 0.9389 0.2967 0.7036; neighbours 1 Si at 1.63 Å, 1 Co at 1.83 Å, 1 Li at 2.22 Å
O ×4 at 0.5859 0.2723 0.3598; neighbours 1 Si at 1.64 Å, 1 Co at 1.85 Å, 1 Li at 1.87 Å
O ×4 at 0.2934 0.3605 0.0418; neighbours 1 Si at 1.61 Å, 1 Co at 1.89 Å, 1 Li at 1.94 Å
Volume 84.7 Å³ per formula unit, formation energy -1494 kJ/mol